Relaxed crystal structure (computed, from a machine-learned potential, ±0.03 eV/atom)

### NaSmSiO4
Space group I4/m (No. 87), 56 atoms in the conventional cell
Cell: a = 11.782 Å, c = 5.318 Å
Na ×8 at 0.5862 0.8929 0.5000; neighbours 7 O at 2.40–2.73 Å
Sm ×8 at 0.8086 0.8785 0.0000; neighbours 8 O at 2.30–2.83 Å
Si ×8 at 0.2387 0.9025 0.5000; neighbours 4 O at 1.61–1.65 Å
O ×8 at 0.2299 0.1944 0.5000; neighbours 1 Si at 1.65 Å, 3 Sm at 2.36–2.83 Å, 1 Na at 2.40 Å
O ×8 at 0.3970 0.1216 0.0000; neighbours 1 Si at 1.65 Å, 1 Sm at 2.42 Å, 4 Na at 2.45–2.67 Å
O ×16 at 0.4600 0.3055 0.7431; neighbours 1 Si at 1.61 Å, 2 Sm at 2.30–2.36 Å, 1 Na at 2.73 Å
Volume 92.3 Å³ per formula unit, formation energy -3.239 eV/atom
Same arrangement of atoms: NaGdSiO4